# Median bond lengths in relaxed crystals (computed)

bond: Au–Te
neighbours: 6
average length, median (Å): 2.84
average length, middle 80% (Å): 2.80–2.87
crystals: 6
example: AuTe2

# TiAu polymorphs (±1.3 kJ/mol)

a) Pmma, 32.8 Å³ per formula unit, energy above the lowest 11.6 kJ/mol; a = 4.629 Å, b = 2.885 Å, c = 4.919 Å
   Ti (0.250, 0.000, 0.311): 8 Au at 2.80–2.89 Å, 6 Ti at 2.89–3.84 Å
   Au (0.250, 0.500, 0.820): 8 Ti at 2.80–2.89 Å, 4 Au at 2.89–2.91 Å
b) P-6m2, 33.3 Å³ per formula unit, energy above the lowest 60.6 kJ/mol; a = 2.904 Å, c = 4.567 Å
   Ti (0.000, 0.000, 0.000): 6 Au at 2.83 Å, 6 Ti at 2.90 Å
   Au (0.333, 0.667, 0.500): 6 Ti at 2.83 Å, 6 Au at 2.90 Å
c) P4/nmm, 33.1 Å³ per formula unit, energy above the lowest 0.0 kJ/mol; a = 3.310 Å, c = 6.035 Å; origin choice 2
   Ti (0.750, 0.750, 0.863): 6 Au at 2.71–3.03 Å, 8 Ti at 2.87–3.31 Å
   Au (0.750, 0.750, 0.365): 6 Ti at 2.71–3.03 Å, 8 Au at 2.85–3.31 Å

# Au3Tl polymorphs (±3 kJ/mol)

a) I4/mmm, 73.4 Å³ per formula unit, energy above the lowest 0.0 kJ/mol; a = 4.113 Å, c = 8.675 Å
   Tl (0.500, 0.500, 0.500): 12 Au at 2.91–2.99 Å
   Au (0.500, 0.000, 0.750): 8 Au at 2.91–2.99 Å, 4 Tl at 2.99 Å
   Au (0.500, 0.500, 0.000): 4 Tl at 2.91 Å, 8 Au at 2.99 Å
b) Pm-3m, 73.3 Å³ per formula unit, energy above the lowest 6.8 kJ/mol; a = 4.185 Å
   Tl (0.500, 0.500, 0.500): 12 Au at 2.96 Å
   Au (0.500, 0.000, 0.000): 4 Tl at 2.96 Å, 8 Au at 2.96 Å

# Relaxed crystal structures (±6 kJ/mol per atom)

### AuTl3
Space group Pm-3n (No. 223), 8 atoms in the conventional cell
Cell: a = 5.799 Å
Tl ×6; neighbours 10 Tl at 2.90–3.55 Å, 4 Au at 3.24 Å
Au ×2; neighbours 12 Tl at 3.24 Å
Volume 97.5 Å³ per formula unit, formation energy 60 kJ/mol

### NpRhGa5
Space group P4/mmm (No. 123), 7 atoms in the conventional cell
Cell: a = 4.266 Å, c = 6.830 Å
Np ×1; neighbours 12 Ga at 2.97–3.02 Å, 2 Rh at 3.42 Å, 4 Np at 4.27 Å
Ga ×4; neighbours 2 Rh at 2.53 Å, 7 Ga at 2.71–3.02 Å, 2 Np at 2.97 Å
Ga ×1; neighbours 8 Ga at 2.97 Å, 4 Np at 3.02 Å
Rh ×1; neighbours 8 Ga at 2.53 Å, 2 Np at 3.42 Å
Volume 124.3 Å³ per formula unit, formation energy -398 kJ/mol

# Relaxed crystal structure (±3 kJ/mol per atom)

### K2TlAuF6
Space group Fm-3m (No. 225), 40 atoms in the conventional cell
Cell: a = 9.041 Å
K ×8 at 0.7500 0.7500 0.7500; neighbours 12 F at 3.20 Å
Tl ×4 at 0.5000 0.5000 0.5000; neighbours 6 F at 2.13 Å
Au ×4 at 0.5000 0.0000 0.5000; neighbours 6 F at 2.39 Å
F ×24 at 0.2646 0.5000 0.5000; neighbours 1 Tl at 2.13 Å, 1 Au at 2.39 Å, 4 K at 3.20 Å
Volume 184.7 Å³ per formula unit, formation energy -1867 kJ/mol

# AuTl2 polymorphs (±1.9 kJ/mol)

A) I4/mcm, 74.0 Å³ per formula unit, energy above the lowest 12.1 kJ/mol
   Tl: 2 Au at 2.82 Å, 7 Tl at 3.17–3.50 Å
   Au: 2 Au at 2.69 Å, 4 Tl at 2.82 Å
B) I4/mcm, 69.4 Å³ per formula unit, energy above the lowest 0.0 kJ/mol
   Tl: 4 Au at 3.01 Å, 7 Tl at 3.07–3.54 Å
   Au: 2 Au at 2.79 Å, 8 Tl at 3.01 Å

# TlAuO2 polymorphs (±7 meV/atom)

1) R-3m, 63.0 Å³ per formula unit, relative energy 0 meV/atom; a = 3.423 Å, c = 18.625 Å
   Tl (0.333, 0.667, 0.167): 6 O at 2.25 Å
   Au (0.000, 0.000, 0.000): 2 O at 2.02 Å
   O (0.667, 0.333, 0.225): 1 Au at 2.02 Å, 3 Tl at 2.25 Å
2) P6_3/mmc, 63.0 Å³ per formula unit, relative energy 0 meV/atom; a = 3.423 Å, c = 12.417 Å
   Tl (0.000, 0.000, 0.000): 6 O at 2.25 Å
   Au (0.667, 0.333, 0.750): 2 O at 2.02 Å
   O (0.667, 0.333, 0.587): 1 Au at 2.02 Å, 3 Tl at 2.25 Å

# V3Au polymorphs (±0.6 kcal/mol)

A) Pm-3n, 57.5 Å³ per formula unit, relative energy 0.0 kcal/mol; a = 4.862 Å
   V (0.000, 0.750, 0.500): 10 V at 2.43–2.98 Å, 4 Au at 2.72 Å
   Au (0.000, 0.000, 0.000): 12 V at 2.72 Å

B) Pm-3m, 57.8 Å³ per formula unit, relative energy 8.4 kcal/mol; a = 3.867 Å
   V (0.500, 0.500, 0.000): 8 V at 2.73 Å, 4 Au at 2.73 Å
   Au (0.000, 0.000, 0.000): 12 V at 2.73 Å